Polymorphs of ZnMnGa4Se8 (calculated, machine-learned potential, ±7 meV/atom)

1) P-4, 336.4 Å³ per formula unit, relative energy 0 meV/atom; a = 5.571 Å, c = 10.839 Å
   Mn: 4 Se at 2.53 Å
   Zn: 4 Se at 2.47 Å
   Ga: 4 Se at 2.41 Å
   Se: 2 Ga at 2.41 Å, 0 to 1 Zn at 2.47 Å, 0 to 1 Mn at 2.53 Å

2) C2, 336.3 Å³ per formula unit, relative energy 0 meV/atom; a = 7.877 Å, b = 10.835 Å, c = 7.880 Å, β = 90.0 °
   Mn: 4 Se at 2.53 Å
   Zn: 4 Se at 2.47 Å
   Ga: 4 Se at 2.40–2.42 Å
   Se: 2 Ga at 2.40–2.42 Å, 0 to 1 Mn at 2.53 Å, 0 to 1 Zn at 2.47 Å


Polymorphs of ZnMnGe2O6 (±6 kJ/mol)

1) P2_1/c, 119.7 Å³ per formula unit, relative energy 0.0 kJ/mol
   Mn: 6 O at 2.12–2.26 Å
   Zn: 4 O at 1.94–2.10 Å
   Ge: 4 O at 1.72–1.78 Å
   O: 1 to 2 Ge at 1.72–1.78 Å, 0 to 1 Zn at 1.94–2.10 Å, 0 to 2 Mn at 2.12–2.26 Å

2) C2/c, 121.2 Å³ per formula unit, relative energy 0.2 kJ/mol
   Mn: 6 O at 2.13–2.28 Å
   Zn: 4 O at 1.92–2.04 Å
   Ge: 4 O at 1.72–1.76 Å
   O: 1 to 2 Ge at 1.72–1.76 Å, 0 to 1 Zn at 1.92–2.04 Å, 0 to 2 Mn at 2.13–2.28 Å


Polymorphs of ZnMnO2 (±7 meV/atom)

1) C2/m, 49.4 Å³ per formula unit, energy above the lowest 12 meV/atom; a = 16.114 Å, b = 2.990 Å, c = 11.362 Å, β = 133.7 °
   Mn: 5 O at 2.02–2.28 Å
   Zn: 4 to 5 O at 1.88–2.17 Å
   O: 1 to 3 Zn at 1.88–2.17 Å, 2 to 3 Mn at 2.02–2.28 Å

2) P-1, 51.0 Å³ per formula unit, energy above the lowest 0 meV/atom; a = 3.058 Å, b = 8.049 Å, c = 8.442 Å, α = 88.5 °, β = 81.1 °, γ = 83.6 °
   Mn: 4 to 5 O at 2.01–2.28 Å
   Zn: 4 O at 1.87–2.08 Å
   O: 1 to 3 Mn at 2.01–2.28 Å, 1 to 3 Zn at 1.87–2.08 Å

3) P1, 46.2 Å³ per formula unit, energy above the lowest 91 meV/atom; a = 3.027 Å, b = 8.010 Å, c = 8.160 Å, α = 109.2 °, β = 97.4 °, γ = 91.6 °
   Mn: 5 to 6 O at 1.91–2.42 Å
   Zn: 2 to 4 O at 1.92–2.21 Å
   O: 1 to 4 Zn at 1.92–2.21 Å, 0 to 4 Mn at 1.91–2.42 Å

4) C2/m, 44.2 Å³ per formula unit, energy above the lowest 112 meV/atom; a = 15.583 Å, b = 2.905 Å, c = 9.862 Å, β = 127.7 °
   Mn: 6 O at 1.91–2.62 Å
   Zn: 3 to 5 O at 2.04–2.23 Å, 0 to 1 Zn at 2.43 Å
   O: 3 Mn at 1.91–2.62 Å, 1 to 3 Zn at 2.04–2.23 Å


Polymorphs of ZnMnSi2O6

1) Pbca, 107.6 Å³ per formula unit, relative energy 5 meV/atom
   Mn: 6 O at 2.07–2.54 Å
   Zn: 6 O at 2.05–2.22 Å
   Si: 4 O at 1.59–1.67 Å
   O: 1 to 2 Si at 1.59–1.67 Å, 0 to 2 Zn at 2.05–2.22 Å, 1 Mn at 2.07–2.54 Å

2) C2/c, 113.6 Å³ per formula unit, relative energy 0 meV/atom
   Mn: 6 O at 2.12–2.30 Å
   Zn: 4 O at 1.92–2.03 Å
   Si: 4 O at 1.61–1.64 Å
   O: 1 to 2 Si at 1.61–1.64 Å, 0 to 1 Zn at 1.92–2.03 Å, 0 to 2 Mn at 2.12–2.30 Å